Reaction energies between solids at 0 K (computed)

3 CaSe + 2 GaI3 ⟶ 3 CaI2 + Ga2Se3   -181 ± 40 kJ/mol
BeCl2 + MgF2 ⟶ BeF2 + MgCl2   -50 ± 4 kJ/mol
2 GaCl3 + Gd2Te3 ⟶ Ga2Te3 + 2 GdCl3   -394 ± 40 kJ/mol